## Relaxed crystal structures (calculated, machine-learned potential, ±6 kJ/mol per atom)

### LiPd2Al
Space group Fm-3m (No. 225), 16 atoms in the conventional cell
Cell: a = 5.948 Å
Li ×4 at 0.5000 0.5000 0.5000; neighbours 8 Pd at 2.58 Å, 6 Al at 2.97 Å
Al ×4 at 0.5000 0.0000 0.5000; neighbours 8 Pd at 2.58 Å, 6 Li at 2.97 Å
Pd ×8 at 0.2500 0.7500 0.2500; neighbours 4 Al at 2.58 Å, 4 Li at 2.58 Å, 6 Pd at 2.97 Å
Volume 52.6 Å³ per formula unit, formation energy -314 kJ/mol

---

### Cu3La4MoO12
Space group Im-3m (No. 229), 40 atoms in the conventional cell
Cell: a = 7.835 Å
La ×8 at 0.7500 0.2500 0.7500; neighbours 12 O at 2.77 Å
Cu ×6 at 0.5000 0.0000 0.5000; neighbours 6 O at 1.96–2.05 Å
Mo ×2 at 0.0000 0.0000 0.0000; neighbours 6 O at 1.87 Å
O ×12 at 0.0000 0.5000 0.7500; neighbours 2 Cu at 1.96 Å, 4 La at 2.77 Å
O ×12 at 0.0000 0.7616 0.0000; neighbours 1 Mo at 1.87 Å, 1 Cu at 2.05 Å, 4 La at 2.77 Å
Volume 240.5 Å³ per formula unit, formation energy -4669 kJ/mol

---

### PuAs3
Space group Pm-3m (No. 221), 4 atoms in the conventional cell
Cell: a = 4.265 Å
Pu ×1 at 0.5000 0.5000 0.5000; neighbours 12 As at 3.02 Å, 6 Pu at 4.26 Å
As ×3 at 0.5000 0.0000 0.0000; neighbours 4 Pu at 3.02 Å
Volume 77.6 Å³ per formula unit, formation energy -235 kJ/mol

---

### NaCaN
Space group Pnma (No. 62), 12 atoms in the conventional cell
Cell: a = 8.293 Å, b = 4.109 Å, c = 5.876 Å
Na ×4 at 0.1004 0.2500 0.9642; neighbours 4 N at 2.56–2.70 Å
Ca ×4 at 0.1423 0.2500 0.4707; neighbours 4 N at 2.46–2.48 Å
N ×4 at 0.3723 0.2500 0.2072; neighbours 4 Ca at 2.46–2.48 Å, 4 Na at 2.56–2.70 Å
Volume 50.1 Å³ per formula unit, formation energy -116 kJ/mol

---

### AgNbO3
Space group Cm (No. 8), 10 atoms in the conventional cell
Cell: a = 5.593 Å, b = 5.580 Å, c = 3.965 Å, β = 90.23 °
Nb ×2 at 0.9806 0.0000 0.0215; neighbours 6 O at 1.87–2.11 Å
Ag ×2 at 0.4871 0.0000 0.5148; neighbours 3 O at 2.65–2.67 Å
O ×2 at 0.0102 0.0000 0.4919; neighbours 2 Nb at 1.87–2.11 Å, 1 Ag at 2.67 Å
O ×4 at 0.2595 0.7542 0.9855; neighbours 2 Nb at 1.89–2.08 Å, 1 Ag at 2.65 Å
Volume 61.9 Å³ per formula unit, formation energy -991 kJ/mol

---

### Tc3Pd
Space group P-6m2 (No. 187), 4 atoms in the conventional cell
Cell: a = 2.731 Å, c = 8.808 Å
Tc ×1 at 0.3333 0.6667 0.0000; neighbours 12 Tc at 2.68–2.73 Å
Tc ×2 at 0.6667 0.3333 0.7545; neighbours 9 Tc at 2.68–2.73 Å, 3 Pd at 2.74 Å
Pd ×1 at 0.3333 0.6667 0.5000; neighbours 6 Pd at 2.73 Å, 6 Tc at 2.74 Å
Volume 56.9 Å³ per formula unit, formation energy -3 kJ/mol


## Relaxed crystal structures (±1.2 kcal/mol per atom)

EuAl
Space group Cmcm (No. 63), 8 atoms in the conventional cell
Cell: a = 4.002 Å, b = 12.592 Å, c = 4.618 Å
Eu ×4 at 0.0000 0.6544 0.7500; neighbours 7 Al at 3.28–3.61 Å, 10 Eu at 3.89–4.62 Å
Al ×4 at 0.0000 0.9410 0.7500; neighbours 2 Al at 2.75 Å, 7 Eu at 3.28–3.61 Å
Volume 58.2 Å³ per formula unit, formation energy -11 kcal/mol

Hf4Co4Ge7
Space group I4/mmm (No. 139), 60 atoms in the conventional cell
Cell: a = 13.098 Å, c = 5.186 Å
Hf ×8 at 0.6388 0.6388 0.5000; neighbours 7 Ge at 2.70–2.88 Å, 4 Co at 3.07 Å, 6 Hf at 3.25–3.64 Å
Hf ×8 at 0.5000 0.3049 0.0000; neighbours 7 Ge at 2.71–2.88 Å, 4 Co at 3.11 Å, 6 Hf at 3.25–3.61 Å
Co ×16 at 0.6487 0.8513 0.7500; neighbours 6 Ge at 2.42–2.47 Å, 2 Co at 2.59 Å, 4 Hf at 3.07–3.11 Å
Ge ×8 at 0.2936 0.2936 0.0000; neighbours 4 Co at 2.42 Å, 5 Hf at 2.71–2.88 Å
Ge ×8 at 0.5000 0.0938 0.0000; neighbours 4 Co at 2.45 Å, 1 Ge at 2.46 Å, 1 Hf at 2.76 Å
Ge ×8 at 0.5000 0.7911 0.5000; neighbours 4 Co at 2.47 Å, 4 Hf at 2.70–2.88 Å
Ge ×4 at 0.0000 0.0000 0.2494; neighbours 2 Ge at 2.59 Å, 8 Hf at 2.87 Å
Volume 222.4 Å³ per formula unit, formation energy -220 kcal/mol

La14Mn15O48
Space group P-1 (No. 2), 77 atoms in the conventional cell
Cell: a = 5.443 Å, b = 9.383 Å, c = 17.833 Å, α = 85.46 °, β = 81.35 °, γ = 89.78 °
La ×2 at 0.4650 0.1437 0.0599; neighbours 12 O at 2.48–3.09 Å
La ×2 at 0.9774 0.6740 0.0597; neighbours 12 O at 2.43–3.20 Å
La ×2 at 0.3444 0.7824 0.3124; neighbours 12 O at 2.45–3.00 Å
La ×2 at 0.4045 0.4589 0.1919; neighbours 12 O at 2.44–3.11 Å
La ×2 at 0.7207 0.8977 0.5653; neighbours 12 O at 2.46–3.00 Å
La ×2 at 0.9097 0.9823 0.1828; neighbours 12 O at 2.45–3.06 Å
La ×2 at 0.7856 0.5852 0.4336; neighbours 12 O at 2.48–3.03 Å
Mn ×1 at 0.5000 0.5000 0.0000; neighbours 6 O at 1.90–1.94 Å
Mn ×2 at 0.8781 0.6215 0.2498; neighbours 6 O at 1.87–1.94 Å
Mn ×2 at 0.9365 0.3146 0.1258; neighbours 6 O at 1.82–1.99 Å
Mn ×2 at 0.2526 0.7506 0.5009; neighbours 6 O at 1.90–1.96 Å
Mn ×2 at 0.3766 0.1293 0.2521; neighbours 6 O at 1.85–1.99 Å
Mn ×2 at 0.3131 0.4331 0.3737; neighbours 6 O at 1.87–2.01 Å
Mn ×2 at 0.4436 0.8121 0.1263; neighbours 6 O at 1.81–1.95 Å
Mn ×2 at 0.8153 0.9419 0.3741; neighbours 6 O at 1.89–1.96 Å
O ×2 at 0.6908 0.3778 0.0583; neighbours 2 Mn at 1.90–1.99 Å, 4 La at 2.52–3.20 Å
O ×2 at 0.6618 0.2011 0.1794; neighbours 2 Mn at 1.92–1.95 Å, 3 La at 2.45–2.80 Å
O ×2 at 0.8554 0.4867 0.1784; neighbours 2 Mn at 1.88–1.95 Å, 3 La at 2.44–3.04 Å
O ×2 at 0.0087 0.1684 0.0653; neighbours 1 Mn at 1.82 Å, 4 La at 2.48–2.99 Å
O ×2 at 0.2313 0.8848 0.0642; neighbours 1 Mn at 1.81 Å, 4 La at 2.43–2.75 Å
O ×2 at 0.0936 0.5220 0.3072; neighbours 2 Mn at 1.87–1.95 Å, 3 La at 2.57–2.82 Å
O ×2 at 0.1933 0.4333 0.0626; neighbours 2 Mn at 1.94 Å, 4 La at 2.54–3.09 Å
O ×2 at 0.1781 0.6956 0.1863; neighbours 2 Mn at 1.94 Å, 4 La at 2.54–3.06 Å
O ×2 at 0.1790 0.2371 0.1829; neighbours 2 Mn at 1.89–1.97 Å, 3 La at 2.45–2.81 Å
O ×2 at 0.2435 0.6004 0.4331; neighbours 2 Mn at 1.93–1.97 Å, 4 La at 2.50–2.96 Å
O ×2 at 0.3609 0.9680 0.1873; neighbours 2 Mn at 1.90–1.99 Å, 4 La at 2.47–2.98 Å
O ×2 at 0.5237 0.6515 0.0667; neighbours 2 Mn at 1.92–1.94 Å, 4 La at 2.46–3.00 Å
O ×2 at 0.5916 0.0051 0.3075; neighbours 2 Mn at 1.89–1.96 Å, 3 La at 2.48–2.83 Å
O ×2 at 0.4738 0.6349 0.5522; neighbours 2 Mn at 1.91–1.95 Å, 3 La at 2.48–2.85 Å
O ×2 at 0.5847 0.5558 0.3117; neighbours 2 Mn at 1.88–2.01 Å, 3 La at 2.49–2.70 Å
O ×2 at 0.6976 0.9144 0.0697; neighbours 1 Mn at 1.81 Å, 4 La at 2.50–2.72 Å
O ×2 at 0.5499 0.8228 0.4326; neighbours 2 Mn at 1.95 Å, 4 La at 2.57–3.00 Å
O ×2 at 0.6791 0.7487 0.1942; neighbours 2 Mn at 1.93–1.95 Å, 4 La at 2.51–3.11 Å
O ×2 at 0.6170 0.7216 0.6860; neighbours 2 Mn at 1.85–1.87 Å, 2 La at 2.60–2.64 Å
O ×2 at 0.7258 0.0844 0.4434; neighbours 2 Mn at 1.90 Å, 3 La at 2.46–3.00 Å
O ×2 at 0.8940 0.7753 0.3155; neighbours 2 Mn at 1.94–1.96 Å, 4 La at 2.45–3.00 Å
O ×2 at 0.9558 0.1326 0.5580; neighbours 2 Mn at 1.94–1.95 Å, 4 La at 2.54–3.03 Å
O ×2 at 0.0999 0.0333 0.3161; neighbours 2 Mn at 1.90–1.93 Å, 3 La at 2.59–2.81 Å
O ×2 at 0.9558 0.6664 0.5558; neighbours 2 Mn at 1.90–1.97 Å, 3 La at 2.52–2.75 Å
Volume 897.6 Å³ per formula unit, formation energy -5046 kcal/mol